Crystal structure (calculated, from a machine-learned potential, ±3 kJ/mol per atom)

RbAg3Sm2Se5
Space group Cmcm (No. 63), 44 atoms in the conventional cell
Cell: a = 4.313 Å, b = 15.158 Å, c = 17.340 Å
Rb ×4 at 0.5000 0.0628 0.2500
Sm ×8 at 0.5000 0.1907 0.9044
Ag ×8 at 0.5000 0.4147 0.9630
Ag ×4 at 0.5000 0.3391 0.2500
Se ×8 at 0.0000 0.3210 0.5715
Se ×8 at 0.0000 0.0637 0.8798
Se ×4 at 0.0000 0.2411 0.2500
Volume 283.4 Å³ per formula unit, formation energy -1388 kJ/mol


Crystal structures (±0.7 kcal/mol per atom)

### Rb3AgSn3Se8
Space group P4/nbm (No. 125), 30 atoms in the conventional cell, origin choice 2
Cell: a = 8.262 Å, c = 13.454 Å
Rb ×4 at 0.7500 0.7500 0.2264
Rb ×2 at 0.2500 0.2500 0.5000
Ag ×2 at 0.2500 0.7500 0.5000
Sn ×4 at 0.7500 0.2500 0.7410
Sn ×2 at 0.2500 0.7500 0.0000
Se ×8 at 0.5738 0.0738 0.3613
Se ×8 at 0.5879 0.4121 0.1238
Volume 459.2 Å³ per formula unit, formation energy -277 kcal/mol

---

### Rb3AgTa2Se12
Space group P2_1/c (No. 14), 72 atoms in the conventional cell
Cell: a = 9.739 Å, b = 13.608 Å, c = 17.386 Å, β = 117.08 °
Rb ×4 at 0.8512 0.5861 0.7732
Rb ×4 at 0.2196 0.9167 0.9913
Rb ×4 at 0.3294 0.3944 0.8432
Ta ×4 at 0.2155 0.7776 0.2261
Ta ×4 at 0.4182 0.2226 0.0818
Ag ×4 at 0.8859 0.6756 0.5777
Se ×4 at 0.5069 0.1825 0.7478
Se ×4 at 0.3344 0.7199 0.1306
Se ×4 at 0.0652 0.7892 0.8019
Se ×4 at 0.3552 0.8898 0.8249
Se ×4 at 0.6526 0.3386 0.1065
Se ×4 at 0.6012 0.9304 0.8355
Se ×4 at 0.6086 0.8419 0.0543
Se ×4 at 0.0105 0.3806 0.0088
Se ×4 at 0.8958 0.0605 0.8274
Se ×4 at 0.8559 0.7673 0.9235
Se ×4 at 0.3991 0.0903 0.5636
Se ×4 at 0.0082 0.8558 0.6371
Volume 512.9 Å³ per formula unit, formation energy -332 kcal/mol

---

### Rb2AgVSe4
Space group Fddd (No. 70), 64 atoms in the conventional cell, origin choice 2
Cell: a = 5.954 Å, b = 13.591 Å, c = 23.568 Å
Rb ×16 at 0.3750 0.3750 0.5571
V ×8 at 0.6250 0.6250 0.6250
Ag ×8 at 0.1250 0.6250 0.6250
Se ×32 at 0.1650 0.7737 0.8169
Volume 238.4 Å³ per formula unit, formation energy -176 kcal/mol